# Crystal structure (computed, machine-learned potential, ±3 kJ/mol per atom)

### TbAsO4
Space group I4_1/amd (No. 141), 24 atoms in the conventional cell, origin choice 2
Cell: a = 7.085 Å, c = 6.310 Å
Tb ×4 at 0.0000 0.7500 0.6250; neighbours 8 O at 2.31–2.43 Å
As ×4 at 0.5000 0.2500 0.6250; neighbours 4 O at 1.68 Å
O ×16 at 0.0000 0.4308 0.7025; neighbours 1 As at 1.68 Å, 2 Tb at 2.31–2.43 Å
Volume 79.2 Å³ per formula unit, formation energy -1575 kJ/mol
Same arrangement of atoms: YbVO4, LuVO4, PrPO4, NdAsO4